Crystal structure (calculated, ±0.03 eV per atom)

### TlCu7S4
Space group P4/n (No. 85), 48 atoms in the conventional cell, origin choice 2
Cell: a = 10.115 Å, c = 7.608 Å
Tl ×2 at 0.2500 0.2500 0.3785; neighbours 8 S at 3.29 Å
Tl ×2 at 0.2500 0.2500 0.8814; neighbours 8 S at 3.31 Å
Cu ×4 at 0.0000 0.0000 0.0000; neighbours 2 S at 2.19 Å
Cu ×8 at 0.9466 0.4742 0.3454; neighbours 4 S at 2.26–2.74 Å
Cu ×8 at 0.3835 0.7306 0.1210; neighbours 3 S at 2.34 Å
Cu ×8 at 0.6091 0.2823 0.3849; neighbours 3 S at 2.26–2.35 Å
S ×8 at 0.1916 0.9891 0.1322; neighbours 5 Cu at 2.19–2.37 Å, 2 Tl at 3.29–3.31 Å
S ×8 at 0.8119 0.0085 0.3720; neighbours 6 Cu at 2.26–2.74 Å, 2 Tl at 3.29–3.31 Å
Volume 194.6 Å³ per formula unit, formation energy -3.50 eV per formula unit
Same arrangement of atoms: CsAg7S4, RbAg7S4